## Crystal structures (calculated, from a machine-learned potential, ±1.2 kcal/mol per atom)

### Sm2NiB10
Space group Pbam (No. 55), 26 atoms in the conventional cell
Cell: a = 5.578 Å, b = 11.094 Å, c = 4.154 Å
Sm ×4 at 0.6872 0.8624 0.5000; neighbours 20 B at 2.85–2.99 Å, 2 Ni at 3.11 Å, 6 Sm at 3.70–4.64 Å
Ni ×2 at 0.5000 0.5000 0.0000; neighbours 8 B at 2.08–2.14 Å, 4 Sm at 3.11 Å
B ×4 at 0.8740 0.5410 0.0000; neighbours 4 B at 1.67–1.78 Å, 1 Ni at 2.14 Å, 4 Sm at 2.89–2.92 Å
B ×4 at 0.8410 0.6981 0.0000; neighbours 5 B at 1.65–1.75 Å, 4 Sm at 2.89–2.91 Å
B ×4 at 0.5307 0.6873 0.0000; neighbours 4 B at 1.65–1.76 Å, 1 Ni at 2.08 Å, 4 Sm at 2.88–2.97 Å
B ×8 at 0.7000 0.6138 0.3005; neighbours 4 B at 1.66–1.78 Å, 1 Ni at 2.10 Å, 4 Sm at 2.85–2.99 Å
Volume 128.5 Å³ per formula unit, formation energy -172 kcal/mol

---

### MgMn6O6F6
Space group P1 (No. 1), 19 atoms in the conventional cell
Cell: a = 4.909 Å, b = 5.094 Å, c = 8.947 Å, α = 89.42 °, β = 89.53 °, γ = 80.51 °
Mg ×1 at 0.0086 0.4687 0.0051; neighbours 3 F at 1.92–2.03 Å, 3 O at 2.01–2.10 Å
Mn ×1 at 0.7869 0.9821 0.9933; neighbours 3 O at 1.97–2.21 Å, 2 F at 2.09–2.28 Å
Mn ×1 at 0.0972 0.0407 0.6753; neighbours 3 O at 2.06–2.15 Å, 2 F at 2.10–2.18 Å
Mn ×1 at 0.0625 0.0792 0.3377; neighbours 3 O at 2.03–2.12 Å, 2 F at 2.09–2.50 Å
Mn ×1 at 0.5172 0.4778 0.1867; neighbours 3 O at 1.87–1.93 Å, 3 F at 1.97–2.35 Å
Mn ×1 at 0.4610 0.5420 0.8264; neighbours 3 O at 1.87–1.94 Å, 3 F at 2.03–2.24 Å
Mn ×1 at 0.5319 0.4724 0.5077; neighbours 3 O at 1.76–1.85 Å, 3 F at 1.96–2.06 Å
O ×1 at 0.8441 0.2481 0.5167; neighbours 3 Mn at 1.76–2.06 Å
O ×1 at 0.8507 0.2353 0.1549; neighbours 3 Mn at 1.90–2.03 Å, 1 Mg at 2.02 Å
O ×1 at 0.3637 0.3339 0.6678; neighbours 3 Mn at 1.84–2.14 Å
O ×1 at 0.3905 0.3020 0.3517; neighbours 3 Mn at 1.85–2.12 Å
O ×1 at 0.6161 0.6593 0.0085; neighbours 3 Mn at 1.93–1.97 Å, 1 Mg at 2.01 Å
O ×1 at 0.1168 0.7544 0.8553; neighbours 3 Mn at 1.87–2.21 Å, 1 Mg at 2.10 Å
F ×1 at 0.8391 0.2814 0.8392; neighbours 1 Mg at 2.03 Å, 3 Mn at 2.09–2.18 Å
F ×1 at 0.3595 0.2385 0.9910; neighbours 1 Mg at 1.92 Å, 3 Mn at 2.24–2.35 Å
F ×1 at 0.6395 0.7195 0.6558; neighbours 2 Mn at 1.97–2.03 Å
F ×1 at 0.6639 0.6909 0.3506; neighbours 2 Mn at 1.96–2.04 Å
F ×1 at 0.2053 0.7838 0.4945; neighbours 3 Mn at 2.06–2.10 Å
F ×1 at 0.1455 0.6903 0.1650; neighbours 2 Mn at 1.97–2.50 Å, 1 Mg at 2.02 Å
Volume 220.7 Å³ per formula unit, formation energy -1048 kcal/mol

---

### MnP4O12
Space group Pbcn (No. 60), 68 atoms in the conventional cell
Cell: a = 12.596 Å, b = 8.031 Å, c = 8.633 Å
Mn ×4 at 0.0000 0.3523 0.7500; neighbours 6 O at 1.84–1.89 Å
P ×8 at 0.1454 0.1777 0.5013; neighbours 4 O at 1.44–1.62 Å
P ×8 at 0.1484 0.4593 0.0152; neighbours 4 O at 1.50–1.56 Å
O ×8 at 0.0618 0.1933 0.6266; neighbours 1 P at 1.52 Å, 1 Mn at 1.84 Å
O ×8 at 0.0622 0.4723 0.1353; neighbours 1 P at 1.50 Å, 1 Mn at 1.89 Å
O ×8 at 0.1263 0.0778 0.3650; neighbours 1 P at 1.44 Å
O ×8 at 0.1207 0.3508 0.8789; neighbours 1 P at 1.50 Å, 1 Mn at 1.88 Å
O ×8 at 0.1807 0.3644 0.4566; neighbours 2 P at 1.56–1.61 Å
O ×8 at 0.2512 0.1180 0.5931; neighbours 2 P at 1.56–1.62 Å
Volume 218.3 Å³ per formula unit, formation energy -871 kcal/mol

---

### Mg7Si4
Space group P1 (No. 1), 22 atoms in the conventional cell
Cell: a = 5.776 Å, b = 6.045 Å, c = 12.707 Å, α = 84.90 °, β = 83.38 °, γ = 89.91 °
Mg ×1 at 0.2690 0.9769 0.8750; neighbours 3 Si at 2.70–2.89 Å, 9 Mg at 2.98–3.38 Å
Mg ×1 at 0.3009 0.6875 0.6583; neighbours 3 Si at 2.68–2.87 Å, 9 Mg at 3.10–3.46 Å
Mg ×1 at 0.0050 0.3793 0.5258; neighbours 2 Si at 2.75 Å, 9 Mg at 3.05–3.30 Å
Mg ×1 at 0.5058 0.1989 0.6583; neighbours 3 Si at 2.69–2.84 Å, 8 Mg at 3.12–3.39 Å
Mg ×1 at 0.4268 0.4747 0.8748; neighbours 3 Si at 2.69–2.94 Å, 9 Mg at 3.02–3.33 Å
Mg ×1 at 0.0838 0.6565 0.3087; neighbours 4 Si at 2.79–2.95 Å, 8 Mg at 3.08–3.45 Å
Mg ×1 at 0.8720 0.1499 0.3207; neighbours 4 Si at 2.75–2.99 Å, 8 Mg at 3.01–3.41 Å
Mg ×1 at 0.8293 0.8655 0.5286; neighbours 2 Si at 2.74 Å, 10 Mg at 3.01–3.46 Å
Mg ×1 at 0.9125 0.6256 0.9516; neighbours 4 Si at 2.67–3.00 Å, 7 Mg at 2.98–3.44 Å
Mg ×1 at 0.7320 0.1277 0.9749; neighbours 3 Si at 2.75–2.99 Å, 8 Mg at 3.03–3.43 Å
Mg ×1 at 0.1892 0.1841 0.0956; neighbours 4 Si at 2.79–2.87 Å, 7 Mg at 3.16–3.36 Å
Mg ×1 at 0.3937 0.6814 0.0837; neighbours 4 Si at 2.75–3.00 Å, 8 Mg at 3.02–3.44 Å
Mg ×1 at 0.5369 0.5345 0.4282; neighbours 1 Si at 2.75 Å, 10 Mg at 3.07–3.40 Å
Mg ×1 at 0.3467 0.0248 0.4508; neighbours 2 Si at 2.72–3.06 Å, 10 Mg at 3.05–3.45 Å
Si ×1 at 0.8328 0.8626 0.1506; neighbours 2 Si at 2.41 Å, 6 Mg at 2.75–3.00 Å
Si ×1 at 0.0434 0.3521 0.7921; neighbours 2 Si at 2.39 Å, 5 Mg at 2.69–2.99 Å
Si ×1 at 0.7592 0.5484 0.6991; neighbours 2 Si at 2.39 Å, 5 Mg at 2.69–2.87 Å
Si ×1 at 0.4428 0.3427 0.2494; neighbours 2 Si at 2.41–2.44 Å, 6 Mg at 2.75–3.06 Å
Si ×1 at 0.8188 0.4623 0.1542; neighbours 2 Si at 2.42–2.44 Å, 5 Mg at 2.67–2.98 Å
Si ×1 at 0.7046 0.8735 0.7941; neighbours 2 Si at 2.40 Å, 5 Mg at 2.70–2.94 Å
Si ×1 at 0.0354 0.0458 0.6855; neighbours 2 Si at 2.39 Å, 5 Mg at 2.68–2.89 Å
Si ×1 at 0.4594 0.9451 0.2437; neighbours 2 Si at 2.41 Å, 5 Mg at 2.72–2.99 Å
Volume 219.5 Å³ per formula unit, formation energy 15 kcal/mol

---

### Na
Space group P4_132 (No. 213), 20 atoms in the conventional cell
Cell: a = 9.106 Å
Na ×12 at 0.3750 0.2025 0.5475; neighbours 12 Na at 3.69–3.86 Å
Na ×8 at 0.5616 0.5616 0.5616; neighbours 12 Na at 3.42–3.86 Å
Volume 37.7 Å³ per formula unit, formation energy 0 kcal/mol

---

### MnVH2P2O10
Space group P-1 (No. 2), 16 atoms in the conventional cell
Cell: a = 5.266 Å, b = 5.480 Å, c = 7.517 Å, α = 107.68 °, β = 94.61 °, γ = 113.79 °
Mn ×1 at 0.0000 0.0000 0.0000; neighbours 6 O at 2.03–2.24 Å
V ×1 at 0.0000 0.0000 0.5000; neighbours 4 O at 1.99–2.19 Å
P ×2 at 0.3373 0.7358 0.6878; neighbours 1 H at 1.39 Å, 3 O at 1.51–1.55 Å
H ×2 at 0.3935 0.7512 0.5124; neighbours 1 P at 1.39 Å
O ×2 at 0.3251 0.6166 0.1953; neighbours 1 O at 1.21 Å
O ×2 at 0.1800 0.4190 0.6558; neighbours 1 P at 1.52 Å, 1 V at 1.99 Å
O ×2 at 0.8523 0.1093 0.2673; neighbours 1 P at 1.55 Å, 1 V at 2.19 Å, 1 Mn at 2.21 Å
O ×2 at 0.7721 0.5403 0.9712; neighbours 1 O at 1.21 Å, 1 Mn at 2.24 Å
O ×2 at 0.6223 0.8901 0.8286; neighbours 1 P at 1.51 Å, 1 Mn at 2.03 Å
Volume 183.9 Å³ per formula unit, formation energy -496 kcal/mol